Relaxed crystal structures (calculated, ±0.03 eV per atom)

### Pb11Ge3O17
Space group P-1 (No. 2), 186 atoms in the conventional cell
Cell: a = 7.328 Å, b = 19.806 Å, c = 22.167 Å, α = 92.58 °, β = 94.97 °, γ = 97.65 °
Ge: neighbours 4 O at 1.73–1.79 Å
Pb: neighbours 3 to 6 O at 2.16–3.08 Å
O: neighbours 0 to 2 Ge at 1.73–1.79 Å, 1 to 4 Pb at 2.16–3.08 Å
Volume 528.6 Å³ per formula unit, formation energy -43.34 eV per formula unit

---

### Pb5Ge3O12
Space group P3 (No. 143), 40 atoms in the conventional cell
Cell: a = 9.947 Å, c = 7.269 Å
Ge ×3 at 0.4053 0.0233 0.7694; neighbours 4 O at 1.74–1.79 Å
Ge ×3 at 0.5851 0.9764 0.2385; neighbours 4 O at 1.73–1.80 Å
Pb ×1 at 0.3333 0.6667 0.5090; neighbours 9 O at 2.45–3.03 Å
Pb ×1 at 0.6667 0.3333 0.4764; neighbours 9 O at 2.40–3.08 Å
Pb ×1 at 0.6667 0.3333 0.0038; neighbours 6 O at 2.17–2.22 Å
Pb ×1 at 0.3333 0.6667 0.9793; neighbours 6 O at 2.16 Å
Pb ×3 at 0.2659 0.2411 0.7325; neighbours 5 O at 2.33–2.74 Å
Pb ×3 at 0.7423 0.7538 0.2175; neighbours 4 O at 2.19–2.85 Å
O ×3 at 0.3686 0.1010 0.5748; neighbours 1 Ge at 1.74 Å, 3 Pb at 2.39–2.85 Å
O ×3 at 0.5913 0.9327 0.4675; neighbours 1 Ge at 1.73 Å, 2 Pb at 2.41–2.62 Å
O ×3 at 0.7040 0.9415 0.0956; neighbours 1 Ge at 1.73 Å, 2 Pb at 2.26–2.74 Å
O ×3 at 0.3206 0.0803 0.9399; neighbours 1 Ge at 1.75 Å, 2 Pb at 2.19–2.45 Å
O ×3 at 0.6082 0.1321 0.8215; neighbours 1 Ge at 1.79 Å, 3 Pb at 2.22–3.08 Å
O ×3 at 0.3871 0.8570 0.1639; neighbours 1 Ge at 1.80 Å, 3 Pb at 2.16–3.03 Å
O ×3 at 0.1770 0.5108 0.7704; neighbours 1 Ge at 1.75 Å, 2 Pb at 2.17–2.45 Å
O ×3 at 0.8380 0.4450 0.2192; neighbours 1 Ge at 1.75 Å, 2 Pb at 2.17–2.40 Å
Volume 311.4 Å³ per formula unit, formation energy -29.40 eV per formula unit

---

### Pb3Ge3O10
Space group R-3 (No. 148), 96 atoms in the conventional cell
Cell: a = 15.519 Å, c = 7.231 Å
Ge ×18 at 0.5538 0.7087 0.6892; neighbours 4 O at 1.74–1.77 Å
Pb ×18 at 0.7927 0.7464 0.5383; neighbours 5 O at 2.25–2.55 Å
O ×18 at 0.4562 0.6101 0.5645; neighbours 2 Ge at 1.76 Å
O ×18 at 0.5870 0.6658 0.8828; neighbours 1 Ge at 1.74 Å, 2 Pb at 2.25–2.44 Å
O ×18 at 0.6505 0.7697 0.5322; neighbours 1 Ge at 1.74 Å, 3 Pb at 2.41–2.55 Å
O ×6 at 0.3333 0.6667 0.2515; neighbours 1 O at 1.23 Å
Volume 251.4 Å³ per formula unit, formation energy -25.35 eV per formula unit

---

### Pb5GeO7
Space group Pbca (No. 61), 104 atoms in the conventional cell
Cell: a = 9.260 Å, b = 11.472 Å, c = 17.206 Å
Ge ×8 at 0.5161 0.1899 0.0990; neighbours 4 O at 1.74–1.77 Å
Pb ×8 at 0.7048 0.0830 0.9174; neighbours 5 O at 2.23–2.82 Å
Pb ×8 at 0.7034 0.8892 0.0772; neighbours 4 O at 2.23–2.64 Å
Pb ×8 at 0.0126 0.8827 0.9280; neighbours 5 O at 2.26–3.01 Å
Pb ×8 at 0.9837 0.4214 0.2677; neighbours 4 O at 2.18–2.66 Å
Pb ×8 at 0.2425 0.8399 0.7551; neighbours 4 O at 2.19–2.84 Å
O ×8 at 0.5931 0.8992 0.9579; neighbours 1 Ge at 1.74 Å, 2 Pb at 2.29–2.45 Å
O ×8 at 0.8561 0.0248 0.1697; neighbours 4 Pb at 2.18–2.64 Å
O ×8 at 0.8510 0.9935 0.0015; neighbours 4 Pb at 2.23–2.34 Å
O ×8 at 0.0355 0.3786 0.8096; neighbours 1 Ge at 1.77 Å, 3 Pb at 2.30–2.84 Å
O ×8 at 0.6753 0.0324 0.3286; neighbours 4 Pb at 2.19–2.63 Å
O ×8 at 0.0605 0.6712 0.6136; neighbours 1 Ge at 1.76 Å, 2 Pb at 2.34–2.46 Å
O ×8 at 0.6865 0.2858 0.5558; neighbours 1 Ge at 1.77 Å, 3 Pb at 2.28–3.01 Å
Volume 228.5 Å³ per formula unit, formation energy -17.44 eV per formula unit

---

### PbGe3O7
Space group Pbca (No. 61), 88 atoms in the conventional cell
Cell: a = 5.253 Å, b = 16.025 Å, c = 14.043 Å
Ge ×8 at 0.3254 0.8411 0.1366; neighbours 4 O at 1.72–1.77 Å
Ge ×8 at 0.3453 0.9051 0.4645; neighbours 4 O at 1.72–1.76 Å
Ge ×8 at 0.3563 0.5295 0.1761; neighbours 5 O at 1.76–1.98 Å
Pb ×8 at 0.3732 0.6858 0.3479; neighbours 7 O at 2.36–2.98 Å
O ×8 at 0.1357 0.8360 0.4069; neighbours 2 Ge at 1.74 Å, 1 Pb at 2.83 Å
O ×8 at 0.1251 0.8451 0.0353; neighbours 2 Ge at 1.76–1.77 Å, 1 Pb at 2.98 Å
O ×8 at 0.0747 0.5824 0.2483; neighbours 2 Ge at 1.78–1.98 Å, 2 Pb at 2.39–2.68 Å
O ×8 at 0.2770 0.9315 0.2025; neighbours 2 Ge at 1.74–1.76 Å
O ×8 at 0.2176 0.5874 0.0789; neighbours 2 Ge at 1.75–1.80 Å, 1 Pb at 2.61 Å
O ×8 at 0.1210 0.4978 0.4045; neighbours 2 Ge at 1.72–1.86 Å
O ×8 at 0.2589 0.7504 0.1967; neighbours 1 Ge at 1.72 Å, 2 Pb at 2.36–2.44 Å
Volume 147.8 Å³ per formula unit, formation energy -20.21 eV per formula unit

---

### PbGeO3
Space group R-3 (No. 148), 90 atoms in the conventional cell
Cell: a = 15.488 Å, c = 7.227 Å
Ge ×18 at 0.1127 0.6247 0.1442; neighbours 4 O at 1.74–1.77 Å
Pb ×18 at 0.5860 0.7126 0.7045; neighbours 5 O at 2.25–2.55 Å
O ×18 at 0.8203 0.8771 0.3976; neighbours 2 Ge at 1.76 Å
O ×18 at 0.0160 0.5635 0.3017; neighbours 1 Ge at 1.74 Å, 3 Pb at 2.40–2.55 Å
O ×18 at 0.9217 0.5875 0.6173; neighbours 1 Ge at 1.74 Å, 2 Pb at 2.25–2.44 Å
Volume 83.4 Å³ per formula unit, formation energy -8.43 eV per formula unit


Relaxed crystal structures (±3 kJ/mol per atom)

### Rb2GeS6O21
Space group P-3 (No. 147), 60 atoms in the conventional cell
Cell: a = 9.635 Å, c = 11.009 Å
Rb ×2 at 0.6667 0.3333 0.5547; neighbours 12 O at 2.98–3.42 Å
Rb ×2 at 0.3333 0.6667 0.8778; neighbours 9 O at 2.81–3.24 Å
Ge ×2 at 0.0000 0.0000 0.7512; neighbours 6 O at 1.86 Å
S ×6 at 0.0838 0.3385 0.6591; neighbours 4 O at 1.42–1.63 Å
S ×6 at 0.8080 0.6547 0.8424; neighbours 4 O at 1.41–1.62 Å
O ×6 at 0.6619 0.6786 0.7952; neighbours 2 S at 1.62 Å, 1 Rb at 3.24 Å
O ×6 at 0.9435 0.8256 0.8531; neighbours 1 S at 1.51 Å, 1 Ge at 1.86 Å
O ×6 at 0.0539 0.1710 0.6463; neighbours 1 S at 1.50 Å, 1 Ge at 1.86 Å
O ×6 at 0.8390 0.5685 0.7523; neighbours 1 S at 1.42 Å, 1 Rb at 2.98 Å
O ×6 at 0.7576 0.5891 0.9598; neighbours 1 S at 1.41 Å, 1 Rb at 2.81 Å
O ×6 at 0.2490 0.4531 0.6710; neighbours 1 S at 1.42 Å, 2 Rb at 2.90–3.06 Å
O ×6 at 0.9909 0.3663 0.5734; neighbours 1 S at 1.42 Å, 2 Rb at 2.99–3.42 Å
Volume 442.5 Å³ per formula unit, formation energy -4663 kJ/mol

### Rb14Si6Ge4O17
Space group P2_1/c (No. 14), 164 atoms in the conventional cell
Cell: a = 14.475 Å, b = 7.871 Å, c = 32.553 Å, β = 103.40 °
Rb ×4 at 0.8428 0.4845 0.3907; neighbours 4 O at 2.70–3.18 Å, 1 Ge at 3.41 Å
Rb ×4 at 0.9383 0.1387 0.1384; neighbours 7 O at 2.71–3.62 Å, 1 Ge at 3.80 Å
Rb ×4 at 0.1137 0.1331 0.9730; neighbours 1 O at 2.70 Å, 3 Ge at 3.39–4.09 Å
Rb ×4 at 0.3362 0.5549 0.3893; neighbours 4 O at 2.73–3.03 Å, 1 Ge at 3.40 Å
Rb ×4 at 0.5526 0.0561 0.2578; neighbours 9 O at 2.89–3.74 Å
Rb ×4 at 0.2053 0.0544 0.3844; neighbours 6 O at 2.90–3.47 Å, 3 Ge at 3.81–4.00 Å
Rb ×4 at 0.0517 0.9896 0.2578; neighbours 9 O at 2.83–3.46 Å
Rb ×4 at 0.2882 0.3625 0.7161; neighbours 9 O at 2.70–3.59 Å
Rb ×4 at 0.5127 0.5419 0.0675; neighbours 3 O at 2.80–3.02 Å, 4 Ge at 3.65–3.83 Å
Rb ×4 at 0.3073 0.4693 0.1310; neighbours 6 O at 2.80–3.50 Å, 2 Ge at 3.57–3.82 Å
Rb ×4 at 0.9390 0.0145 0.4329; neighbours 3 O at 2.84–3.13 Å, 4 Ge at 3.52–3.86 Å
Rb ×4 at 0.2096 0.0934 0.7872; neighbours 9 O at 2.66–3.48 Å
Rb ×4 at 0.4354 0.9036 0.1451; neighbours 7 O at 2.72–3.74 Å, 1 Ge at 3.72 Å
Rb ×4 at 0.5881 0.8734 0.9664; neighbours 1 O at 2.70 Å, 4 Ge at 3.45–3.99 Å
Si ×4 at 0.3871 0.1446 0.3260; neighbours 4 O at 1.59–1.69 Å
Si ×4 at 0.1105 0.1041 0.6760; neighbours 4 O at 1.59–1.69 Å
Si ×4 at 0.2141 0.7711 0.7025; neighbours 4 O at 1.58–1.64 Å
Si ×4 at 0.9936 0.2614 0.8461; neighbours 4 O at 1.59–1.68 Å
Si ×4 at 0.4850 0.7064 0.8397; neighbours 4 O at 1.59–1.68 Å
Si ×4 at 0.2740 0.6796 0.8017; neighbours 4 O at 1.57–1.64 Å
Ge ×4 at 0.1515 0.7073 0.9745; neighbours 3 Ge at 2.55–2.59 Å, 5 Rb at 3.39–3.86 Å
Ge ×4 at 0.6674 0.2257 0.5209; neighbours 3 Ge at 2.54–2.59 Å, 6 Rb at 3.40–3.99 Å
Ge ×4 at 0.7383 0.5293 0.9894; neighbours 3 Ge at 2.55–2.57 Å, 6 Rb at 3.45–4.00 Å
Ge ×4 at 0.7291 0.2639 0.4545; neighbours 3 Ge at 2.54–2.58 Å, 7 Rb at 3.41–4.09 Å
O ×4 at 0.4074 0.2308 0.7907; neighbours 1 Si at 1.59 Å, 5 Rb at 2.83–3.07 Å
O ×4 at 0.4764 0.4948 0.8392; neighbours 2 Si at 1.67 Å, 4 Rb at 3.02–3.38 Å
O ×4 at 0.9291 0.7026 0.6784; neighbours 1 Si at 1.59 Å, 5 Rb at 2.66–3.16 Å
O ×4 at 0.3691 0.2290 0.3680; neighbours 1 Si at 1.59 Å, 5 Rb at 2.73–3.37 Å
O ×4 at 0.0861 0.2224 0.7116; neighbours 1 Si at 1.59 Å, 5 Rb at 2.83–3.10 Å
O ×4 at 0.4380 0.2380 0.1855; neighbours 1 Si at 1.59 Å, 5 Rb at 2.70–3.09 Å
O ×4 at 0.2248 0.7228 0.7523; neighbours 2 Si at 1.63 Å, 4 Rb at 3.05–3.74 Å
O ×4 at 0.2022 0.5219 0.1994; neighbours 2 Si at 1.64–1.69 Å, 4 Rb at 2.98–3.51 Å
O ×4 at 0.8870 0.1853 0.8210; neighbours 2 Si at 1.63–1.68 Å, 4 Rb at 2.83–3.62 Å
O ×4 at 0.1396 0.3035 0.1373; neighbours 1 Si at 1.60 Å, 5 Rb at 2.70–3.22 Å
O ×4 at 0.7919 0.2429 0.6691; neighbours 1 Si at 1.57 Å, 5 Rb at 2.71–3.41 Å
O ×4 at 0.2915 0.0261 0.3037; neighbours 2 Si at 1.64–1.69 Å, 4 Rb at 2.98–3.46 Å
O ×4 at 0.4967 0.2735 0.6129; neighbours 1 Si at 1.60 Å, 5 Rb at 2.70–3.50 Å
O ×4 at 0.9793 0.0284 0.3425; neighbours 2 Si at 1.67 Å, 4 Rb at 3.13–3.30 Å
O ×4 at 0.7006 0.2064 0.8158; neighbours 1 Si at 1.58 Å, 5 Rb at 2.72–3.18 Å
O ×4 at 0.6220 0.2278 0.1876; neighbours 2 Si at 1.64–1.68 Å, 4 Rb at 3.02–3.74 Å
O ×4 at 0.9887 0.7030 0.6057; neighbours 1 Si at 1.60 Å, 5 Rb at 2.70–3.47 Å
Volume 902.0 Å³ per formula unit, formation energy -8715 kJ/mol

### Rb12Sn8GeO4
Space group P2_1/c (No. 14), 100 atoms in the conventional cell
Cell: a = 13.052 Å, b = 23.326 Å, c = 12.857 Å, β = 118.27 °
Rb ×4 at 0.8368 0.9317 0.9100; neighbours 1 O at 2.76 Å, 8 Rb at 3.63–4.79 Å, 5 Sn at 3.75–4.04 Å
Rb ×4 at 0.3847 0.8060 0.1643; neighbours 1 O at 2.65 Å, 5 Sn at 3.51–4.02 Å, 8 Rb at 3.70–5.00 Å
Rb ×4 at 0.5029 0.0224 0.7810; neighbours 7 Sn at 3.72–4.36 Å, 8 Rb at 3.82–5.31 Å
Rb ×4 at 0.0790 0.1124 0.5640; neighbours 2 O at 2.83–3.09 Å, 8 Rb at 3.73–5.31 Å, 5 Sn at 3.83–4.02 Å
Rb ×4 at 0.8762 0.3843 0.3701; neighbours 2 O at 2.79 Å, 3 Sn at 3.57–3.80 Å, 9 Rb at 3.64–4.95 Å
Rb ×4 at 0.9385 0.8467 0.7405; neighbours 3 O at 2.76–3.15 Å, 7 Rb at 3.32–4.50 Å, 4 Sn at 3.71–4.34 Å
Rb ×4 at 0.7381 0.7490 0.3248; neighbours 3 O at 2.87–3.29 Å, 7 Rb at 3.65–4.88 Å, 3 Sn at 3.67–3.88 Å
Rb ×4 at 0.7788 0.1655 0.4726; neighbours 2 O at 2.77–3.06 Å, 7 Rb at 3.66–4.79 Å, 4 Sn at 3.69–4.10 Å
Rb ×4 at 0.7318 0.9979 0.5399; neighbours 5 Sn at 3.50–4.23 Å, 8 Rb at 3.83–5.26 Å
Rb ×4 at 0.8553 0.6981 0.6284; neighbours 3 O at 2.72–2.85 Å, 8 Rb at 3.65–4.70 Å, 2 Sn at 3.89–4.40 Å
Rb ×4 at 0.5217 0.1246 0.1020; neighbours 5 Sn at 3.67–3.91 Å, 9 Rb at 3.82–5.00 Å
Rb ×4 at 0.1720 0.7309 0.2944; neighbours 4 O at 2.84–3.76 Å, 9 Rb at 3.32–5.03 Å, 2 Sn at 3.90–4.17 Å
Sn ×4 at 0.5048 0.2274 0.4980; neighbours 3 Sn at 2.87–2.98 Å, 6 Rb at 3.56–4.01 Å
Sn ×4 at 0.8138 0.0453 0.3035; neighbours 3 Sn at 2.92 Å, 7 Rb at 3.71–4.34 Å
Sn ×4 at 0.5916 0.1128 0.5952; neighbours 3 Sn at 2.87–2.94 Å, 5 Rb at 3.50–3.76 Å
Sn ×4 at 0.0348 0.4952 0.2823; neighbours 3 Sn at 2.92–2.94 Å, 6 Rb at 3.70–4.04 Å
Sn ×4 at 0.7265 0.5479 0.6308; neighbours 3 Sn at 2.93–2.94 Å, 6 Rb at 3.67–4.36 Å
Sn ×4 at 0.4356 0.3771 0.8466; neighbours 3 Sn at 2.87–2.98 Å, 6 Rb at 3.73–4.23 Å
Sn ×4 at 0.6471 0.6459 0.9778; neighbours 3 Sn at 2.87–2.98 Å, 7 Rb at 3.50–4.40 Å
Sn ×4 at 0.2348 0.5664 0.4394; neighbours 3 Sn at 2.92–2.94 Å, 7 Rb at 3.57–4.17 Å
Ge ×4 at 0.9833 0.2588 0.5065; neighbours 4 O at 1.77–1.78 Å
O ×4 at 0.0077 0.2248 0.6397; neighbours 1 Ge at 1.77 Å, 6 Rb at 2.72–3.19 Å
O ×4 at 0.1666 0.7279 0.5839; neighbours 1 Ge at 1.77 Å, 5 Rb at 2.65–3.76 Å
O ×4 at 0.0653 0.3235 0.5400; neighbours 1 Ge at 1.78 Å, 5 Rb at 2.76–2.90 Å
O ×4 at 0.9680 0.7138 0.0716; neighbours 1 Ge at 1.77 Å, 5 Rb at 2.76–3.29 Å
Volume 861.9 Å³ per formula unit, formation energy -2124 kJ/mol

### Rb2SnGe3O9
Space group P-3c1 (No. 165), 90 atoms in the conventional cell
Cell: a = 12.108 Å, c = 10.575 Å
Rb ×12 at 0.6465 0.6276 0.5303; neighbours 10 O at 2.66–3.75 Å, 1 Ge at 3.13 Å
Sn ×4 at 0.3333 0.6667 0.5110; neighbours 6 O at 2.04 Å
Sn ×2 at 0.0000 0.0000 0.0000; neighbours 6 O at 2.04 Å
Ge ×12 at 0.5485 0.7131 0.2521; neighbours 4 O at 1.73–1.76 Å
Ge ×6 at 0.0000 0.1906 0.7500; neighbours 4 O at 1.71–1.80 Å, 2 Rb at 3.13 Å
O ×12 at 0.1548 0.0473 0.6109; neighbours 1 Ge at 1.71 Å, 1 Sn at 2.04 Å, 2 Rb at 2.95–3.75 Å
O ×12 at 0.8143 0.4464 0.8717; neighbours 1 Ge at 1.73 Å, 1 Sn at 2.04 Å, 2 Rb at 2.70–3.20 Å
O ×6 at 0.6566 0.6566 0.2500; neighbours 2 Ge at 1.75 Å, 2 Rb at 2.98 Å
O ×12 at 0.5155 0.2064 0.0973; neighbours 1 Ge at 1.73 Å, 1 Sn at 2.05 Å, 3 Rb at 2.79–3.43 Å
O ×12 at 0.6481 0.7716 0.7214; neighbours 2 Ge at 1.76–1.80 Å, 2 Rb at 2.66–2.98 Å
Volume 223.8 Å³ per formula unit, formation energy -2904 kJ/mol